# Crystal structures (calculated, ±0.05 eV per atom)

Sr3Sn2As4
Space group P2_1/c (No. 14), 36 atoms in the conventional cell
Cell: a = 7.680 Å, b = 19.115 Å, c = 7.678 Å, β = 111.96 °
Sr ×4 at 0.2113 0.8176 0.0091; neighbours 6 As at 3.15–3.26 Å, 1 Sn at 3.69 Å, 7 Sr at 4.28–4.69 Å
Sr ×4 at 0.2590 0.5603 0.0113; neighbours 6 As at 3.17–3.29 Å, 2 Sn at 3.53–3.68 Å, 8 Sr at 4.13–4.61 Å
Sr ×4 at 0.2632 0.0617 0.0061; neighbours 6 As at 3.11–3.30 Å, 2 Sn at 3.72–3.85 Å, 9 Sr at 4.13–4.69 Å
Sn ×4 at 0.2076 0.3773 0.0285; neighbours 3 As at 2.56–2.67 Å, 1 Sn at 2.74 Å, 3 Sr at 3.53–3.72 Å
Sn ×4 at 0.3209 0.2437 0.4107; neighbours 3 As at 2.61–2.64 Å, 1 Sn at 2.74 Å, 2 Sr at 3.69–3.85 Å
As ×4 at 0.0048 0.5544 0.2595; neighbours 1 Sn at 2.56 Å, 5 Sr at 3.11–3.20 Å
As ×4 at 0.0230 0.3171 0.2218; neighbours 2 Sn at 2.61–2.67 Å, 4 Sr at 3.21–3.26 Å
As ×4 at 0.5098 0.4362 0.2543; neighbours 1 Sn at 2.58 Å, 5 Sr at 3.13–3.18 Å
As ×4 at 0.5262 0.1948 0.2287; neighbours 2 Sn at 2.64 Å, 4 Sr at 3.19–3.30 Å
Volume 261.3 Å³ per formula unit, formation energy -8.50 eV per formula unit

Cu2S
Space group P2_1/c (No. 14), 144 atoms in the conventional cell
Cell: a = 15.210 Å, b = 11.796 Å, c = 13.357 Å, β = 115.97 °
Cu ×4 at 0.8311 0.5422 0.1843; neighbours 3 S at 2.29–2.34 Å
Cu ×4 at 0.1435 0.5924 0.1984; neighbours 3 S at 2.29–2.34 Å
Cu ×4 at 0.0073 0.6801 0.2499; neighbours 2 S at 2.18 Å
Cu ×4 at 0.6963 0.4539 0.3675; neighbours 3 S at 2.28–2.38 Å
Cu ×4 at 0.9917 0.3971 0.2793; neighbours 3 S at 2.28–2.41 Å
Cu ×4 at 0.0635 0.1396 0.4981; neighbours 3 S at 2.28–2.34 Å
Cu ×4 at 0.5527 0.3457 0.5577; neighbours 3 S at 2.26–2.36 Å
Cu ×4 at 0.4989 0.5789 0.7841; neighbours 3 S at 2.29–2.35 Å
Cu ×4 at 0.1335 0.2421 0.2035; neighbours 3 S at 2.31–2.39 Å
Cu ×4 at 0.2084 0.7146 0.6420; neighbours 3 S at 2.26–2.37 Å
Cu ×4 at 0.6386 0.2607 0.4238; neighbours 3 S at 2.28–2.38 Å
Cu ×4 at 0.7662 0.7568 0.9191; neighbours 3 S at 2.28–2.30 Å
Cu ×4 at 0.6028 0.6002 0.6696; neighbours 3 S at 2.24–2.38 Å
Cu ×4 at 0.9000 0.4313 0.0607; neighbours 3 S at 2.25–2.32 Å
Cu ×4 at 0.0685 0.1309 0.0046; neighbours 3 S at 2.26–2.32 Å
Cu ×4 at 0.2943 0.3077 0.9301; neighbours 3 S at 2.25–2.36 Å
Cu ×4 at 0.4765 0.2103 0.2444; neighbours 3 S at 2.22–2.87 Å
Cu ×4 at 0.2628 0.7335 0.3548; neighbours 3 S at 2.28–2.42 Å
Cu ×4 at 0.3801 0.0686 0.3184; neighbours 3 S at 2.29–2.35 Å
Cu ×4 at 0.6877 0.0446 0.3698; neighbours 4 S at 2.25–2.95 Å
Cu ×4 at 0.1340 0.5997 0.4410; neighbours 3 S at 2.23–2.37 Å
Cu ×4 at 0.6268 0.6103 0.4532; neighbours 3 S at 2.28–2.35 Å
Cu ×4 at 0.4168 0.6248 0.9312; neighbours 3 S at 2.26–2.36 Å
Cu ×4 at 0.7692 0.5842 0.6663; neighbours 4 S at 2.26–2.58 Å
S ×4 at 0.0630 0.4208 0.1621; neighbours 6 Cu at 2.25–2.58 Å
S ×4 at 0.5491 0.7815 0.4204; neighbours 6 Cu at 2.22–2.36 Å
S ×4 at 0.5585 0.4316 0.4054; neighbours 6 Cu at 2.24–2.38 Å
S ×4 at 0.7889 0.9198 0.5002; neighbours 6 Cu at 2.28–2.34 Å
S ×4 at 0.9502 0.2433 0.8708; neighbours 6 Cu at 2.18–2.37 Å
S ×4 at 0.1982 0.7737 0.4765; neighbours 6 Cu at 2.23–2.95 Å
S ×4 at 0.6906 0.4262 0.7048; neighbours 6 Cu at 2.25–2.39 Å
S ×4 at 0.2056 0.4249 0.4881; neighbours 6 Cu at 2.26–2.35 Å
S ×4 at 0.3019 0.2540 0.7724; neighbours 7 Cu at 2.24–2.87 Å
S ×4 at 0.2741 0.9185 0.2830; neighbours 6 Cu at 2.26–2.42 Å
S ×4 at 0.9622 0.9272 0.8523; neighbours 6 Cu at 2.18–2.41 Å
S ×4 at 0.4541 0.9092 0.6135; neighbours 6 Cu at 2.23–2.38 Å
Volume 44.9 Å³ per formula unit, formation energy -0.83 eV per formula unit